Crystal structures (computed, ±1.2 kcal/mol per atom)

CsZnN
Space group Pnma (No. 62), 12 atoms in the conventional cell
Cell: a = 11.761 Å, b = 3.616 Å, c = 6.504 Å
Cs ×4 at 0.6554 0.7500 0.0569
Zn ×4 at 0.5583 0.7500 0.5859
N ×4 at 0.9183 0.7500 0.1722
Volume 69.2 Å³ per formula unit, formation energy 4 kcal/mol

Ni6In2C
Space group P4/mmm (No. 123), 9 atoms in the conventional cell
Cell: a = 3.822 Å, c = 7.358 Å
In ×2 at 0.0000 0.0000 0.7399
Ni ×2 at 0.5000 0.5000 0.7437
Ni ×2 at 0.5000 0.0000 0.0000
Ni ×2 at 0.5000 0.0000 0.5000
C ×1 at 0.5000 0.5000 0.0000
Volume 107.5 Å³ per formula unit, formation energy -29 kcal/mol

Tb3Co4Sn13
Space group Pm-3n (No. 223), 40 atoms in the conventional cell
Cell: a = 9.439 Å
Tb ×6 at 0.0000 0.5000 0.7500
Co ×8 at 0.7500 0.2500 0.7500
Sn ×2 at 0.5000 0.5000 0.5000
Sn ×24 at 0.8048 0.3434 0.5000
Volume 420.5 Å³ per formula unit, formation energy -193 kcal/mol

B6As
Space group R-3m (No. 166), 42 atoms in the conventional cell
Cell: a = 6.116 Å, c = 11.854 Å
B ×18 at 0.5635 0.1270 0.4521
B ×18 at 0.8494 0.1506 0.9721
As ×6 at 0.6667 0.3333 0.9336
Volume 64.0 Å³ per formula unit, formation energy -34 kcal/mol

Na2HPO4
Space group P2_1 (No. 4), 16 atoms in the conventional cell
Cell: a = 5.409 Å, b = 6.797 Å, c = 5.436 Å, β = 116.10 °
Na ×2 at 0.1081 0.7484 0.2188
Na ×2 at 0.5030 0.9989 0.9912
P ×2 at 0.8396 0.7617 0.6187
H ×2 at 0.5428 0.5216 0.5406
O ×2 at 0.7168 0.5679 0.7001
O ×2 at 0.2833 0.4371 0.2964
O ×2 at 0.7385 0.7536 0.3111
O ×2 at 0.1473 0.7496 0.7890
Volume 89.7 Å³ per formula unit, formation energy -421 kcal/mol

BaMgMn2O5
Space group Amm2 (No. 38), 18 atoms in the conventional cell
Cell: a = 3.931 Å, b = 3.672 Å, c = 15.651 Å
Ba ×2 at 0.0000 0.5000 0.5363
Mg ×2 at 0.0000 0.0000 0.7978
Mn ×2 at 0.5000 0.5000 0.8775
Mn ×2 at 0.5000 0.0000 0.6692
O ×2 at 0.5000 0.5000 0.9934
O ×2 at 0.5000 0.5000 0.6476
O ×2 at 0.5000 0.0000 0.8115
O ×2 at 0.0000 0.5000 0.8622
O ×2 at 0.0000 0.0000 0.6711
Volume 112.9 Å³ per formula unit, formation energy -508 kcal/mol

Li8Mn3VP6O24
Space group P1 (No. 1), 42 atoms in the conventional cell
Cell: a = 8.258 Å, b = 8.359 Å, c = 9.042 Å, α = 62.70 °, β = 63.95 °, γ = 60.61 °
Li ×1 at 0.0701 0.7332 0.8627
Li ×1 at 0.3153 0.0629 0.8977
Li ×1 at 0.7248 0.3495 0.8432
Li ×1 at 0.4834 0.1970 0.5833
Li ×1 at 0.5696 0.7467 0.4146
Li ×1 at 0.2700 0.6690 0.1424
Li ×1 at 0.6904 0.9415 0.1065
Li ×1 at 0.9274 0.2595 0.1356
Mn ×1 at 0.3366 0.3519 0.9666
Mn ×1 at 0.8626 0.8516 0.4359
Mn ×1 at 0.6622 0.6465 0.0394
V ×1 at 0.1436 0.1510 0.5595
P ×1 at 0.7415 0.0563 0.7453
P ×1 at 0.0534 0.4466 0.7537
P ×1 at 0.4396 0.7533 0.7595
P ×1 at 0.5428 0.2509 0.2407
P ×1 at 0.9586 0.5401 0.2493
P ×1 at 0.2552 0.9605 0.2542
O ×1 at 0.7957 0.8639 0.8932
O ×1 at 0.1684 0.4855 0.8233
O ×1 at 0.5228 0.1727 0.8045
O ×1 at 0.8681 0.4262 0.9001
O ×1 at 0.4465 0.8010 0.9022
O ×1 at 0.1787 0.2477 0.7181
O ×1 at 0.7645 0.0324 0.5810
O ×1 at 0.0142 0.6068 0.5939
O ×1 at 0.4703 0.5370 0.8230
O ×1 at 0.2362 0.8806 0.7322
O ×1 at 0.5931 0.7884 0.5913
O ×1 at 0.8631 0.1651 0.7184
O ×1 at 0.1455 0.8573 0.2560
O ×1 at 0.4087 0.1794 0.4156
O ×1 at 0.7520 0.1289 0.2432
O ×1 at 0.4974 0.4645 0.1947
O ×1 at 0.0220 0.3946 0.4110
O ×1 at 0.1807 0.0060 0.4217
O ×1 at 0.8280 0.7379 0.2784
O ×1 at 0.5240 0.2147 0.0934
O ×1 at 0.1379 0.5671 0.0962
O ×1 at 0.4739 0.8425 0.2168
O ×1 at 0.8465 0.4778 0.2029
O ×1 at 0.2149 0.1539 0.0992
Volume 464.4 Å³ per formula unit, formation energy -2487 kcal/mol

YIr3
Space group R-3m (No. 166), 36 atoms in the conventional cell
Cell: a = 5.255 Å, c = 26.027 Å
Y ×6 at 0.0000 0.0000 0.8603
Y ×3 at 0.0000 0.0000 0.0000
Ir ×18 at 0.0001 0.5001 0.9176
Ir ×6 at 0.0000 0.0000 0.6670
Ir ×3 at 0.6667 0.3333 0.8333
Volume 69.1 Å³ per formula unit, formation energy -51 kcal/mol

* * *

Crystal structures (±0.05 eV per atom)

### LaPd2
Space group I4/mmm (No. 139), 6 atoms in the conventional cell
Cell: a = 3.912 Å, c = 8.899 Å
La ×2 at 0.5000 0.5000 0.5000
Pd ×4 at 0.0000 0.5000 0.2500
Volume 68.1 Å³ per formula unit, formation energy -1.56 eV per formula unit

### BaSrPb2O6
Space group Pmc2_1 (No. 26), 20 atoms in the conventional cell
Cell: a = 8.405 Å, b = 5.934 Å, c = 5.962 Å
Ba ×2 at 0.5000 0.2576 0.9710
Sr ×2 at 0.0000 0.2449 0.0380
Pb ×4 at 0.2450 0.2503 0.4992
O ×4 at 0.2008 0.0377 0.7842
O ×4 at 0.7202 0.4605 0.2091
O ×2 at 0.5000 0.1883 0.5039
O ×2 at 0.0000 0.3369 0.4656
Volume 148.7 Å³ per formula unit, formation energy -19.57 eV per formula unit

### Rb2MgBi2O5
Space group P1 (No. 1), 10 atoms in the conventional cell
Cell: a = 3.525 Å, b = 5.323 Å, c = 10.769 Å, α = 103.56 °, β = 90.04 °, γ = 91.53 °
Rb ×1 at 0.6881 0.2600 0.0190
Rb ×1 at 0.6887 0.4128 0.4375
Mg ×1 at 0.2578 0.6327 0.7759
Bi ×1 at 0.8242 0.0226 0.6763
Bi ×1 at 0.1925 0.8272 0.2493
O ×1 at 0.2421 0.2743 0.7893
O ×1 at 0.6909 0.8261 0.1354
O ×1 at 0.2252 0.7245 0.6047
O ×1 at 0.7619 0.8119 0.8158
O ×1 at 0.1857 0.4507 0.2396
Volume 196.3 Å³ per formula unit, formation energy -16.04 eV per formula unit

### MgCuHo2O4
Space group Pmm2 (No. 25), 8 atoms in the conventional cell
Cell: a = 3.735 Å, b = 4.109 Å, c = 8.264 Å
Ho ×1 at 0.5000 0.0000 0.6420
Ho ×1 at 0.0000 0.5000 0.3826
Mg ×1 at 0.0000 0.0000 0.0177
Cu ×1 at 0.5000 0.5000 0.0813
O ×1 at 0.0000 0.5000 0.1025
O ×1 at 0.0000 0.0000 0.4554
O ×1 at 0.0000 0.0000 0.7892
O ×1 at 0.5000 0.5000 0.5292
Volume 126.8 Å³ per formula unit, formation energy -21.58 eV per formula unit

### K6CdO4
Space group P6_3mc (No. 186), 22 atoms in the conventional cell
Cell: a = 8.612 Å, c = 6.600 Å
K ×6 at 0.0724 0.5362 0.6414
K ×6 at 0.8560 0.7120 0.4710
Cd ×2 at 0.3333 0.6667 0.2512
O ×6 at 0.8082 0.6164 0.8618
O ×2 at 0.3333 0.6667 0.9184
Volume 211.9 Å³ per formula unit, formation energy -14.40 eV per formula unit

### LiCuCO3
Space group P1 (No. 1), 54 atoms in the conventional cell
Cell: a = 3.114 Å, b = 14.102 Å, c = 14.169 Å, α = 119.47 °, β = 95.69 °, γ = 91.24 °
Li ×1 at 0.9547 0.1039 0.8763
Li ×1 at 0.9452 0.1051 0.5840
Li ×1 at 0.0072 0.1225 0.2325
Li ×1 at 0.0586 0.4762 0.8977
Li ×1 at 0.9934 0.4273 0.5212
Li ×1 at 0.0588 0.4178 0.2331
Li ×1 at 0.9594 0.7704 0.8971
Li ×1 at 0.0337 0.8124 0.5655
Li ×1 at 0.9637 0.7629 0.1861
Cu ×1 at 0.5633 0.2548 0.7981
Cu ×1 at 0.4503 0.2059 0.4610
Cu ×1 at 0.4906 0.2084 0.0978
Cu ×1 at 0.5161 0.5473 0.7504
Cu ×1 at 0.5040 0.5733 0.4443
Cu ×1 at 0.4111 0.8775 0.7843
Cu ×1 at 0.5573 0.5480 0.1239
Cu ×1 at 0.5138 0.8791 0.4253
Cu ×1 at 0.4586 0.9065 0.1158
C ×1 at 0.4838 0.0113 0.6841
C ×1 at 0.9185 0.9987 0.9988
C ×1 at 0.0693 0.3358 0.6674
C ×1 at 0.5290 0.3147 0.3289
C ×1 at 0.4853 0.6730 0.9904
C ×1 at 0.9178 0.6632 0.6586
C ×1 at 0.1347 0.3402 0.0061
C ×1 at 0.0987 0.6645 0.3291
C ×1 at 0.8838 0.9952 0.3390
O ×1 at 0.4054 0.0289 0.7789
O ×1 at 0.4826 0.0905 0.6629
O ×1 at 0.9400 0.2559 0.9221
O ×1 at 0.0554 0.0790 0.3405
O ×1 at 0.1923 0.3512 0.7637
O ×1 at 0.8822 0.2431 0.5929
O ×1 at 0.8272 0.0865 0.9978
O ×1 at 0.1319 0.4134 0.6468
O ×1 at 0.5194 0.2143 0.2515
O ×1 at 0.4535 0.3361 0.4249
O ×1 at 0.5607 0.5771 0.9155
O ×1 at 0.6114 0.3920 0.3095
O ×1 at 0.4924 0.7534 0.9710
O ×1 at 0.8937 0.6640 0.7486
O ×1 at 0.2736 0.3376 0.0932
O ×1 at 0.7865 0.5742 0.5682
O ×1 at 0.1617 0.5732 0.3246
O ×1 at 0.0739 0.7470 0.6573
O ×1 at 0.1937 0.4304 0.0049
O ×1 at 0.8838 0.9078 0.9087
O ×1 at 0.9017 0.6674 0.2471
O ×1 at 0.2332 0.7535 0.4179
O ×1 at 0.5638 0.9161 0.6118
O ×1 at 0.4038 0.6892 0.0834
O ×1 at 0.8404 0.9972 0.4297
O ×1 at 0.7534 0.9077 0.2484
O ×1 at 0.0480 0.0023 0.0896
Volume 59.7 Å³ per formula unit, formation energy -9.15 eV per formula unit

### DyPt2Cd
Space group Fm-3m (No. 225), 16 atoms in the conventional cell
Cell: a = 6.678 Å
Dy ×4 at 0.5000 0.5000 0.5000
Cd ×4 at 0.0000 0.0000 0.0000
Pt ×8 at 0.7500 0.7500 0.2500
Volume 74.5 Å³ per formula unit, formation energy -3.29 eV per formula unit

### Mg2B24C
Space group P-4n2 (No. 118), 54 atoms in the conventional cell
Cell: a = 8.924 Å, c = 5.071 Å
Mg ×2 at 0.5000 0.5000 0.5000
Mg ×2 at 0.5000 0.0000 0.2500
B ×8 at 0.0985 0.3062 0.5831
B ×8 at 0.2591 0.5774 0.4152
B ×8 at 0.1158 0.8716 0.3755
B ×8 at 0.2516 0.2350 0.4146
B ×8 at 0.2305 0.9073 0.0874
B ×8 at 0.8258 0.4209 0.0988
C ×2 at 0.5000 0.5000 0.0000
Volume 201.9 Å³ per formula unit, formation energy -4.04 eV per formula unit